## Crystal structures (calculated, machine-learned potential, ±5 kJ/mol per atom)

Pt2Mo3N
Space group P4_132 (No. 213), 24 atoms in the conventional cell
Cell: a = 6.824 Å
Mo ×12 at 0.6250 0.6997 0.9497
Pt ×8 at 0.1922 0.1922 0.1922
N ×4 at 0.3750 0.6250 0.1250
Volume 79.5 Å³ per formula unit, formation energy -218 kJ/mol

RbMoN2
Space group Pbcm (No. 57), 32 atoms in the conventional cell
Cell: a = 8.145 Å, b = 6.077 Å, c = 12.243 Å
Rb ×4 at 0.1378 0.2500 0.0000
Rb ×4 at 0.3933 0.1174 0.2500
Mo ×4 at 0.3651 0.7500 0.0000
Mo ×4 at 0.1092 0.6641 0.2500
N ×4 at 0.0768 0.3513 0.2500
N ×8 at 0.2321 0.7386 0.3743
N ×4 at 0.5000 0.0000 0.5000
Volume 75.7 Å³ per formula unit, formation energy -114 kJ/mol

MoNS6
Space group P2_1 (No. 4), 96 atoms in the conventional cell
Cell: a = 11.639 Å, b = 19.623 Å, c = 12.034 Å, β = 95.58 °
Mo ×2 at 0.0971 0.4957 0.7648
Mo ×2 at 0.1745 0.7503 0.0629
Mo ×2 at 0.1989 0.2509 0.4739
Mo ×2 at 0.3335 0.5124 0.7632
Mo ×2 at 0.9392 0.7420 0.0433
Mo ×2 at 0.9593 0.2424 0.4488
S ×2 at 0.7795 0.8016 0.9316
S ×2 at 0.8093 0.1791 0.5343
S ×2 at 0.9538 0.5042 0.8996
S ×2 at 0.9339 0.4712 0.6279
S ×2 at 0.9845 0.5923 0.8180
S ×2 at 0.0047 0.3877 0.7079
S ×2 at 0.5138 0.4895 0.8838
S ×2 at 0.4624 0.5610 0.6329
S ×2 at 0.3308 0.7091 0.9604
S ×2 at 0.3453 0.2972 0.6122
S ×2 at 0.0563 0.7964 0.9091
S ×2 at 0.0907 0.1842 0.5934
S ×2 at 0.8177 0.7726 0.1880
S ×2 at 0.8613 0.2085 0.2674
S ×2 at 0.2328 0.5333 0.9247
S ×2 at 0.2112 0.4723 0.6059
S ×2 at 0.7918 0.6768 0.1320
S ×2 at 0.7991 0.2950 0.3337
S ×2 at 0.0427 0.8470 0.0615
S ×2 at 0.0862 0.1462 0.4338
S ×2 at 0.8069 0.7056 0.8852
S ×2 at 0.8501 0.2717 0.6038
S ×2 at 0.3187 0.8398 0.0393
S ×2 at 0.3661 0.1736 0.5105
S ×2 at 0.0618 0.6447 0.0396
S ×2 at 0.0642 0.3458 0.4898
S ×2 at 0.3160 0.8073 0.1927
S ×2 at 0.3529 0.2169 0.3633
S ×2 at 0.2395 0.4323 0.8834
S ×2 at 0.1856 0.5738 0.6463
S ×2 at 0.4636 0.6099 0.7743
S ×2 at 0.4991 0.4398 0.7420
S ×2 at 0.0706 0.6941 0.1964
S ×2 at 0.0814 0.3088 0.3305
S ×2 at 0.3436 0.6768 0.1157
S ×2 at 0.3474 0.3404 0.4654
N ×2 at 0.5703 0.7935 0.0961
N ×2 at 0.6529 0.4070 0.5094
N ×2 at 0.7305 0.5587 0.7291
N ×2 at 0.8875 0.9943 0.7035
N ×2 at 0.9725 0.0188 0.7059
N ×2 at 0.4948 0.8266 0.8030
Volume 227.9 Å³ per formula unit, formation energy 178 kJ/mol


### MoTeN
Space group P4/nmm (No. 129), 6 atoms in the conventional cell, origin choice 2
Cell: a = 3.470 Å, c = 8.660 Å
Te ×2 at 0.7500 0.7500 0.6805
Mo ×2 at 0.7500 0.7500 0.1224
N ×2 at 0.7500 0.2500 0.0000
Volume 52.1 Å³ per formula unit, formation energy -8 kJ/mol
Same arrangement of atoms: TaTeN, ReSbN, NbTeN

---

### TiMoN3
Space group P-1 (No. 2), 20 atoms in the conventional cell
Cell: a = 4.926 Å, b = 7.258 Å, c = 7.482 Å, α = 90.08 °, β = 100.78 °, γ = 97.56 °
Ti ×2 at 0.4787 0.3363 0.6827
Ti ×2 at 0.9906 0.3040 0.9671
Mo ×2 at 0.0246 0.0330 0.6900
Mo ×2 at 0.0088 0.3543 0.3558
N ×2 at 0.2890 0.2486 0.8607
N ×2 at 0.2082 0.1657 0.4982
N ×2 at 0.7412 0.1331 0.7447
N ×2 at 0.1833 0.4932 0.1670
N ×2 at 0.8473 0.1641 0.1542
N ×2 at 0.2772 0.5587 0.5601
Volume 65.1 Å³ per formula unit, formation energy -269 kJ/mol

---

### VMoN3
Space group P-1 (No. 2), 20 atoms in the conventional cell
Cell: a = 5.143 Å, b = 7.584 Å, c = 7.646 Å, α = 116.00 °, β = 107.00 °, γ = 94.67 °
V ×2 at 0.5386 0.5521 0.1948
V ×2 at 0.0229 0.6273 0.9089
Mo ×2 at 0.4261 0.9219 0.2714
Mo ×2 at 0.2826 0.6318 0.5675
N ×2 at 0.4537 0.6970 0.0339
N ×2 at 0.5058 0.8000 0.4468
N ×2 at 0.0562 0.8692 0.1398
N ×2 at 0.6690 0.5973 0.7187
N ×2 at 0.3041 0.8782 0.7471
N ×2 at 0.1013 0.4431 0.6577
Volume 62.1 Å³ per formula unit, formation energy -61 kJ/mol

---

### MoWN3
Space group P-1 (No. 2), 20 atoms in the conventional cell
Cell: a = 5.974 Å, b = 7.215 Å, c = 7.455 Å, α = 105.97 °, β = 104.27 °, γ = 107.14 °
Mo ×2 at 0.8376 0.2223 0.5684
Mo ×2 at 0.8149 0.5476 0.9011
W ×2 at 0.2445 0.0817 0.1517
W ×2 at 0.2575 0.6538 0.8043
N ×2 at 0.5994 0.7044 0.9525
N ×2 at 0.1313 0.9790 0.3475
N ×2 at 0.0710 0.8341 0.9067
N ×2 at 0.8360 0.5890 0.4038
N ×2 at 0.4128 0.8712 0.6942
N ×2 at 0.3700 0.6992 0.2872
Volume 69.0 Å³ per formula unit, formation energy 121 kJ/mol